## Cs3H12B12T, T = Cl, Br and I, space group R-3m (No. 166) (computed, ±1.2 kcal/mol per atom)

compound     a (Å)   c (Å)   T–Cs distance (Å)  formation energy (kcal/mol)
Cs3H12B12Cl  10.203  11.608  3.52               -353
Cs3H12B12Br  10.306  11.651  3.55               -342
Cs3H12B12I   10.521  11.773  3.62               -326